BaPdS2 polymorphs (calculated, ±3 kJ/mol)

A) P4mm, 94.9 Å³ per formula unit, energy above the lowest 64.1 kJ/mol
   Ba: 8 S at 3.17–3.20 Å
   Pd: 4 S at 2.39 Å
   S: 2 Pd at 2.39 Å, 4 Ba at 3.17–3.20 Å

B) Cmcm, 100.0 Å³ per formula unit, energy above the lowest 0.0 kJ/mol
   Ba: 8 S at 3.13–3.36 Å
   Pd: 4 S at 2.36 Å
   S: 2 Pd at 2.36 Å, 4 Ba at 3.13–3.36 Å

* * *

BaPrEuNbO6 polymorphs (±6 kJ/mol)

A) P4_2, 151.2 Å³ per formula unit, relative energy 0.0 kJ/mol
   Ba: 12 O at 2.64–3.63 Å
   Pr: 6 O at 2.28–2.41 Å
   Eu: 8 O at 2.48–3.11 Å
   Nb: 6 O at 1.96–2.05 Å
   O: 1 Nb at 1.96–2.05 Å, 1 Pr at 2.28–2.41 Å, 1 to 2 Eu at 2.48–3.11 Å, 2 Ba at 2.64–3.63 Å

B) F-43m, 155.1 Å³ per formula unit, relative energy 63.2 kJ/mol
   Ba: 12 O at 3.02 Å
   Pr: 6 O at 2.29 Å
   Eu: 12 O at 3.02 Å
   Nb: 6 O at 1.98 Å
   O: 1 Nb at 1.98 Å, 1 Pr at 2.29 Å, 2 Eu at 3.02 Å, 2 Ba at 3.02 Å

* * *

BaPrEuWO6 polymorphs (±1.5 kcal/mol)

a) P-1, 149.4 Å³ per formula unit, relative energy 0.0 kcal/mol
   Ba: 12 O at 2.68–3.61 Å
   Pr: 6 O at 2.28–2.38 Å
   Eu: 8 O at 2.52–2.99 Å
   W: 6 O at 1.93–2.01 Å
   O: 1 W at 1.93–2.01 Å, 1 Pr at 2.28–2.38 Å, 1 to 2 Eu at 2.52–2.99 Å, 2 Ba at 2.68–3.61 Å

b) F-43m, 152.3 Å³ per formula unit, relative energy 9.9 kcal/mol
   Ba: 12 O at 3.00 Å
   Pr: 6 O at 2.29 Å
   Eu: 12 O at 3.00 Å
   W: 6 O at 1.95 Å
   O: 1 W at 1.95 Å, 1 Pr at 2.29 Å, 2 Ba at 3.00 Å, 2 Eu at 3.00 Å

* * *

BaPrO3 polymorphs (±7 meV/atom)

a) Pnma, 82.9 Å³ per formula unit, energy above the lowest 0 meV/atom; a = 6.161 Å, b = 8.699 Å, c = 6.187 Å
   Ba (0.980, 0.750, 0.506): 12 O at 2.68–3.57 Å
   Pr (0.000, 0.500, 0.000): 6 O at 2.22 Å
   O (0.723, 0.960, 0.776): 2 Pr at 2.22 Å, 4 Ba at 2.72–3.57 Å
   O (0.514, 0.750, 0.426): 2 Pr at 2.22 Å, 4 Ba at 2.68–3.52 Å

b) Imma, 82.9 Å³ per formula unit, energy above the lowest 1 meV/atom; a = 6.148 Å, b = 8.673 Å, c = 6.219 Å
   Ba (0.500, 0.750, 0.992): 12 O at 2.67–3.55 Å
   Pr (0.000, 0.500, 0.000): 6 O at 2.22 Å
   O (0.750, 0.456, 0.250): 2 Pr at 2.22 Å, 4 Ba at 2.80–3.38 Å
   O (0.000, 0.750, 0.079): 2 Pr at 2.22 Å, 4 Ba at 2.67–3.55 Å

c) Pm-3m, 84.7 Å³ per formula unit, energy above the lowest 39 meV/atom; a = 4.391 Å
   Ba (0.500, 0.500, 0.500): 12 O at 3.11 Å
   Pr (0.000, 0.000, 0.000): 6 O at 2.20 Å
   O (0.000, 0.500, 0.000): 2 Pr at 2.20 Å, 4 Ba at 3.11 Å

d) R-3c, 83.0 Å³ per formula unit, energy above the lowest 2 meV/atom; a = 6.202 Å, c = 14.945 Å
   Ba (0.000, 0.000, 0.250): 12 O at 2.69–3.51 Å
   Pr (0.000, 0.000, 0.500): 6 O at 2.22 Å
   O (0.101, 0.767, 0.583): 2 Pr at 2.22 Å, 4 Ba at 2.69–3.51 Å

* * *

BaPt2S3 polymorphs (±4 kJ/mol)

1) P4_12_12, 139.9 Å³ per formula unit, energy above the lowest 5.1 kJ/mol; a = 6.737 Å, c = 12.325 Å
   Ba: 7 S at 3.16–4.12 Å
   Pt: 4 S at 2.28–2.34 Å
   S: 2 to 4 Pt at 2.28–2.34 Å, 1 to 3 Ba at 3.16–4.12 Å

2) P4_12_12, 132.3 Å³ per formula unit, energy above the lowest 0.0 kJ/mol; a = 11.011 Å, c = 13.092 Å
   Ba: 7 S at 3.05–3.45 Å
   Pt: 4 S at 2.31–2.37 Å
   S: 2 to 3 Pt at 2.31–2.37 Å, 2 to 3 Ba at 3.05–3.45 Å

* * *

BaPuO3 polymorphs (±3 kJ/mol)

a) Pnma, 82.8 Å³ per formula unit, relative energy 0.0 kJ/mol
   Ba: 12 O at 2.68–3.55 Å
   Pu: 6 O at 2.22 Å
   O: 2 Pu at 2.22 Å, 4 Ba at 2.68–3.52 Å
   O: 2 Pu at 2.22 Å, 4 Ba at 2.73–3.55 Å
b) Pm-3m, 84.3 Å³ per formula unit, relative energy 17.6 kJ/mol
   Ba: 12 O at 3.10 Å
   Pu: 6 O at 2.19 Å
   O: 2 Pu at 2.19 Å, 4 Ba at 3.10 Å